Relaxed crystal structures (calculated, ±0.7 kcal/mol per atom)

Cr3TiP6O24
Space group P1 (No. 1), 34 atoms in the conventional cell
Cell: a = 8.176 Å, b = 8.195 Å, c = 8.480 Å, α = 118.26 °, β = 90.33 °, γ = 119.63 °
Ti ×1 at 0.1418 0.2852 0.4242; neighbours 6 O at 1.89–1.96 Å
Cr ×1 at 0.8629 0.7177 0.5727; neighbours 6 O at 1.82–1.93 Å
Cr ×1 at 0.6348 0.2735 0.9150; neighbours 6 O at 1.78–1.90 Å
Cr ×1 at 0.3591 0.7211 0.0828; neighbours 6 O at 1.73–1.89 Å
P ×1 at 0.5320 0.5032 0.7516; neighbours 4 O at 1.50–1.56 Å
P ×1 at 0.2536 0.7844 0.7454; neighbours 4 O at 1.51–1.55 Å
P ×1 at 0.9657 0.2190 0.7504; neighbours 4 O at 1.52–1.55 Å
P ×1 at 0.0275 0.7728 0.2525; neighbours 4 O at 1.50–1.59 Å
P ×1 at 0.7412 0.2184 0.2557; neighbours 4 O at 1.51–1.57 Å
P ×1 at 0.4765 0.5062 0.2479; neighbours 4 O at 1.52 Å
O ×1 at 0.4915 0.3736 0.0554; neighbours 1 P at 1.52 Å, 1 Cr at 1.87 Å
O ×1 at 0.8766 0.5595 0.0706; neighbours 1 P at 1.50 Å, 1 Cr at 1.90 Å
O ×1 at 0.6875 0.6781 0.7232; neighbours 1 P at 1.50 Å, 1 Cr at 1.93 Å
O ×1 at 0.6745 0.1961 0.0690; neighbours 1 P at 1.57 Å, 1 Cr at 1.79 Å
O ×1 at 0.6122 0.3770 0.7785; neighbours 1 P at 1.56 Å, 1 Cr at 1.78 Å
O ×1 at 0.3383 0.3212 0.5946; neighbours 1 P at 1.51 Å, 1 Ti at 1.96 Å
O ×1 at 0.0404 0.7288 0.7156; neighbours 1 P at 1.55 Å, 1 Cr at 1.82 Å
O ×1 at 0.3938 0.0045 0.7600; neighbours 1 P at 1.52 Å, 1 Cr at 1.84 Å
O ×1 at 0.7572 0.1566 0.7667; neighbours 1 P at 1.55 Å, 1 Cr at 1.82 Å
O ×1 at 0.0353 0.7541 0.4205; neighbours 1 P at 1.51 Å, 1 Cr at 1.93 Å
O ×1 at 0.0231 0.9672 0.2819; neighbours 1 P at 1.51 Å, 1 Ti at 1.92 Å
O ×1 at 0.7300 0.3975 0.4184; neighbours 1 P at 1.51 Å, 1 Cr at 1.92 Å
O ×1 at 0.2620 0.6025 0.5824; neighbours 1 P at 1.51 Å, 1 Ti at 1.92 Å
O ×1 at 0.9789 0.0252 0.7144; neighbours 1 P at 1.53 Å, 1 Cr at 1.86 Å
O ×1 at 0.9803 0.2504 0.5876; neighbours 1 P at 1.52 Å, 1 Ti at 1.94 Å
O ×1 at 0.2336 0.8211 0.2193; neighbours 1 P at 1.59 Å, 1 Cr at 1.73 Å
O ×1 at 0.5980 0.9967 0.2360; neighbours 1 P at 1.52 Å, 1 Cr at 1.85 Å
O ×1 at 0.9458 0.2619 0.2727; neighbours 1 P at 1.52 Å, 1 Ti at 1.92 Å
O ×1 at 0.6795 0.6743 0.4001; neighbours 1 P at 1.53 Å, 1 Cr at 1.86 Å
O ×1 at 0.4064 0.6449 0.2423; neighbours 1 P at 1.52 Å, 1 Cr at 1.84 Å
O ×1 at 0.3147 0.8135 0.9308; neighbours 1 P at 1.52 Å, 1 Cr at 1.89 Å
O ×1 at 0.3244 0.3385 0.2889; neighbours 1 P at 1.52 Å, 1 Ti at 1.89 Å
O ×1 at 0.1252 0.4294 0.9351; neighbours 1 P at 1.52 Å, 1 Cr at 1.89 Å
O ×1 at 0.4958 0.6258 0.9378; neighbours 1 P at 1.54 Å, 1 Cr at 1.83 Å
Volume 413.1 Å³ per formula unit, formation energy -1761 kcal/mol

Cr2Ti3VP6O24
Space group P1 (No. 1), 36 atoms in the conventional cell
Cell: a = 8.405 Å, b = 8.419 Å, c = 8.558 Å, α = 118.57 °, β = 91.40 °, γ = 119.16 °
Ti ×1 at 0.3549 0.2957 0.6481; neighbours 6 O at 1.85–2.09 Å
Ti ×1 at 0.1401 0.7153 0.8597; neighbours 6 O at 1.96–2.12 Å
Ti ×1 at 0.6456 0.7063 0.3534; neighbours 6 O at 1.85–2.08 Å
V ×1 at 0.8606 0.2830 0.1388; neighbours 6 O at 1.93–2.09 Å
Cr ×1 at 0.0019 0.9988 0.9997; neighbours 6 O at 2.10–2.34 Å
Cr ×1 at 0.4994 0.9998 0.5002; neighbours 6 O at 2.13–2.39 Å
P ×1 at 0.7447 0.4818 0.5331; neighbours 4 O at 1.49–1.56 Å
P ×1 at 0.0469 0.7939 0.2549; neighbours 4 O at 1.50–1.55 Å
P ×1 at 0.4559 0.2105 0.9614; neighbours 4 O at 1.51–1.54 Å
P ×1 at 0.5503 0.7946 0.0406; neighbours 4 O at 1.50–1.54 Å
P ×1 at 0.9518 0.2046 0.7484; neighbours 4 O at 1.50–1.55 Å
P ×1 at 0.2511 0.5144 0.4620; neighbours 4 O at 1.50–1.55 Å
O ×1 at 0.8873 0.8125 0.3279; neighbours 1 P at 1.54 Å, 1 Ti at 1.85 Å
O ×1 at 0.5087 0.4372 0.1221; neighbours 1 P at 1.54 Å, 1 Ti at 1.85 Å
O ×1 at 0.6717 0.5960 0.4866; neighbours 1 P at 1.55 Å, 1 Ti at 1.85 Å
O ×1 at 0.9063 0.6655 0.7227; neighbours 1 P at 1.52 Å, 1 Ti at 2.01 Å, 1 Cr at 2.34 Å
O ×1 at 0.7961 0.3584 0.3740; neighbours 1 P at 1.49 Å, 1 V at 1.98 Å
O ×1 at 0.5828 0.3118 0.5623; neighbours 1 P at 1.56 Å, 1 Ti at 2.03 Å, 1 Cr at 2.13 Å
O ×1 at 0.0492 0.8294 0.0945; neighbours 1 P at 1.54 Å, 1 Ti at 2.12 Å, 1 Cr at 2.12 Å
O ×1 at 0.2434 0.9766 0.4177; neighbours 1 P at 1.55 Å, 1 Ti at 2.09 Å, 1 Cr at 2.13 Å
O ×1 at 0.3930 0.8251 0.0104; neighbours 1 P at 1.50 Å, 1 Ti at 1.96 Å
O ×1 at 0.4286 0.1843 0.7710; neighbours 1 P at 1.53 Å, 1 Ti at 1.96 Å, 1 Cr at 2.38 Å
O ×1 at 0.7463 0.9630 0.0483; neighbours 1 P at 1.54 Å, 1 V at 2.06 Å, 1 Cr at 2.10 Å
O ×1 at 0.9836 0.4207 0.8117; neighbours 1 P at 1.50 Å, 1 Ti at 1.97 Å
O ×1 at 0.0111 0.5763 0.1912; neighbours 1 P at 1.50 Å, 1 V at 1.94 Å
O ×1 at 0.2607 0.0418 0.9546; neighbours 1 P at 1.54 Å, 1 Ti at 2.09 Å, 1 Cr at 2.10 Å
O ×1 at 0.5746 0.8190 0.2302; neighbours 1 P at 1.53 Å, 1 Ti at 1.96 Å, 1 Cr at 2.39 Å
O ×1 at 0.6148 0.1815 0.9903; neighbours 1 P at 1.51 Å, 1 V at 1.93 Å
O ×1 at 0.7555 0.0214 0.5852; neighbours 1 P at 1.55 Å, 1 Ti at 2.08 Å, 1 Cr at 2.15 Å
O ×1 at 0.9517 0.1697 0.9087; neighbours 1 P at 1.53 Å, 1 V at 2.09 Å, 1 Cr at 2.12 Å
O ×1 at 0.4135 0.6855 0.4346; neighbours 1 P at 1.55 Å, 1 Ti at 2.04 Å, 1 Cr at 2.13 Å
O ×1 at 0.1963 0.6364 0.6189; neighbours 1 P at 1.50 Å, 1 Ti at 1.99 Å
O ×1 at 0.0895 0.3306 0.2719; neighbours 1 P at 1.52 Å, 1 V at 1.97 Å, 1 Cr at 2.34 Å
O ×1 at 0.3223 0.4002 0.5105; neighbours 1 P at 1.54 Å, 1 Ti at 1.86 Å
O ×1 at 0.4960 0.5675 0.8778; neighbours 1 P at 1.54 Å, 1 Ti at 1.86 Å
O ×1 at 0.1138 0.1908 0.6767; neighbours 1 P at 1.54 Å, 1 Ti at 1.85 Å
Volume 437.5 Å³ per formula unit, formation energy -2217 kcal/mol

ZnCrTiP3O12
Space group R3c (No. 161), 108 atoms in the conventional cell
Cell: a = 8.471 Å, c = 20.437 Å
Ti ×6 at 0.6667 0.3333 0.4775; neighbours 6 O at 1.85–2.03 Å
Zn ×6 at 0.6667 0.3333 0.3317; neighbours 6 O at 2.13–2.15 Å
Cr ×6 at 0.6667 0.3333 0.6919; neighbours 6 O at 1.91–1.98 Å
P ×18 at 0.2939 0.2940 0.7509; neighbours 4 O at 1.49–1.55 Å
O ×18 at 0.4688 0.1418 0.6446; neighbours 1 P at 1.49 Å, 1 Cr at 1.91 Å
O ×18 at 0.3119 0.4835 0.7419; neighbours 1 P at 1.55 Å, 1 Ti at 2.03 Å, 1 Zn at 2.15 Å
O ×18 at 0.4854 0.3187 0.7566; neighbours 1 P at 1.53 Å, 1 Cr at 1.98 Å, 1 Zn at 2.13 Å
O ×18 at 0.6617 0.5206 0.5223; neighbours 1 P at 1.54 Å, 1 Ti at 1.85 Å
Volume 211.7 Å³ per formula unit, formation energy -1072 kcal/mol
Same arrangement of atoms: CaTiTaP3O12, MgCuTiP3O12, ZnCuTiP3O12, LiTiSnP3O12

TlCrP2O7
Space group P2_1/c (No. 14), 44 atoms in the conventional cell
Cell: a = 7.425 Å, b = 9.871 Å, c = 8.190 Å, β = 106.08 °
Tl ×4 at 0.3202 0.8144 0.4510; neighbours 7 O at 2.77–3.09 Å
Cr ×4 at 0.7373 0.6008 0.7619; neighbours 6 O at 1.93–2.00 Å
P ×4 at 0.9355 0.6336 0.1895; neighbours 4 O at 1.51–1.61 Å
P ×4 at 0.6329 0.5949 0.3333; neighbours 4 O at 1.49–1.60 Å
O ×4 at 0.6450 0.5891 0.5173; neighbours 1 P at 1.49 Å, 1 Cr at 1.93 Å
O ×4 at 0.5869 0.7641 0.7568; neighbours 1 P at 1.53 Å, 1 Cr at 1.95 Å, 2 Tl at 2.77–2.97 Å
O ×4 at 0.5061 0.5040 0.7761; neighbours 1 P at 1.52 Å, 1 Cr at 2.00 Å, 2 Tl at 2.87–2.93 Å
O ×4 at 0.8340 0.5547 0.3123; neighbours 2 P at 1.60 Å
O ×4 at 0.9458 0.7176 0.7412; neighbours 1 P at 1.52 Å, 1 Cr at 1.98 Å, 1 Tl at 2.85 Å
O ×4 at 0.1310 0.9248 0.7312; neighbours 1 P at 1.51 Å, 1 Cr at 1.99 Å, 1 Tl at 3.06 Å
O ×4 at 0.8158 0.8948 0.5120; neighbours 1 P at 1.51 Å, 1 Cr at 1.97 Å, 1 Tl at 3.09 Å
Volume 144.2 Å³ per formula unit, formation energy -592 kcal/mol

CrV5P6O24
Space group P1 (No. 1), 36 atoms in the conventional cell
Cell: a = 8.256 Å, b = 8.282 Å, c = 8.365 Å, α = 61.37 °, β = 61.58 °, γ = 61.83 °
V ×1 at 0.0015 0.0002 0.9992; neighbours 6 O at 2.04–2.11 Å, 1 V at 2.84 Å
V ×1 at 0.3558 0.3583 0.3597; neighbours 6 O at 1.91–2.07 Å, 1 V at 2.85 Å
V ×1 at 0.4997 0.5001 0.5001; neighbours 6 O at 2.02–2.09 Å, 2 V at 2.85 Å
V ×1 at 0.1411 0.1437 0.1406; neighbours 6 O at 1.91–2.05 Å, 1 V at 2.84 Å
V ×1 at 0.6440 0.6403 0.6413; neighbours 6 O at 1.90–2.07 Å, 1 V at 2.85 Å
Cr ×1 at 0.8582 0.8593 0.8583; neighbours 6 O at 1.91–2.02 Å
P ×1 at 0.0442 0.4584 0.7500; neighbours 4 O at 1.49–1.56 Å
P ×1 at 0.4560 0.7488 0.0439; neighbours 4 O at 1.49–1.57 Å
P ×1 at 0.7503 0.0449 0.4578; neighbours 4 O at 1.50–1.56 Å
P ×1 at 0.2491 0.9539 0.5463; neighbours 4 O at 1.49–1.56 Å
P ×1 at 0.5465 0.2485 0.9558; neighbours 4 O at 1.49–1.57 Å
P ×1 at 0.9537 0.5456 0.2474; neighbours 4 O at 1.50–1.56 Å
O ×1 at 0.4961 0.6763 0.8921; neighbours 1 P at 1.49 Å, 1 V at 1.95 Å
O ×1 at 0.6765 0.8910 0.4953; neighbours 1 P at 1.50 Å, 1 V at 1.91 Å
O ×1 at 0.8940 0.4995 0.6711; neighbours 1 P at 1.50 Å, 1 V at 1.90 Å
O ×1 at 0.0571 0.2522 0.9042; neighbours 1 P at 1.56 Å, 2 V at 2.04 Å
O ×1 at 0.0022 0.6123 0.8225; neighbours 1 P at 1.49 Å, 1 Cr at 1.91 Å
O ×1 at 0.2512 0.4414 0.5968; neighbours 1 P at 1.56 Å, 2 V at 2.02–2.07 Å
O ×1 at 0.2487 0.9045 0.0610; neighbours 1 P at 1.57 Å, 2 V at 2.04 Å
O ×1 at 0.4369 0.5935 0.2494; neighbours 1 P at 1.57 Å, 2 V at 2.00–2.09 Å
O ×1 at 0.1784 0.9966 0.3916; neighbours 1 P at 1.49 Å, 1 V at 1.95 Å
O ×1 at 0.5957 0.2509 0.4389; neighbours 1 P at 1.56 Å, 2 V at 2.04 Å
O ×1 at 0.0939 0.9360 0.7507; neighbours 1 P at 1.56 Å, 1 Cr at 1.99 Å, 1 V at 2.09 Å
O ×1 at 0.3913 0.1759 0.9934; neighbours 1 P at 1.51 Å, 1 V at 1.91 Å
O ×1 at 0.6100 0.8222 0.0060; neighbours 1 P at 1.50 Å, 1 Cr at 1.91 Å
O ×1 at 0.9068 0.0610 0.2536; neighbours 1 P at 1.56 Å, 2 V at 2.00–2.11 Å
O ×1 at 0.4051 0.7486 0.5631; neighbours 1 P at 1.56 Å, 2 V at 2.03–2.06 Å
O ×1 at 0.8210 0.0034 0.6127; neighbours 1 P at 1.50 Å, 1 Cr at 1.91 Å
O ×1 at 0.5628 0.4051 0.7516; neighbours 1 P at 1.56 Å, 2 V at 2.00–2.09 Å
O ×1 at 0.7536 0.0934 0.9357; neighbours 1 P at 1.57 Å, 1 Cr at 2.00 Å, 1 V at 2.05 Å
O ×1 at 0.7483 0.5593 0.4025; neighbours 1 P at 1.56 Å, 2 V at 2.02–2.07 Å
O ×1 at 0.9962 0.3932 0.1724; neighbours 1 P at 1.50 Å, 1 V at 1.91 Å
O ×1 at 0.9378 0.7519 0.0929; neighbours 1 P at 1.56 Å, 1 Cr at 2.02 Å, 1 V at 2.05 Å
O ×1 at 0.1075 0.5042 0.3217; neighbours 1 P at 1.50 Å, 1 V at 1.92 Å
O ×1 at 0.3215 0.1091 0.5095; neighbours 1 P at 1.51 Å, 1 V at 1.91 Å
O ×1 at 0.5075 0.3162 0.1107; neighbours 1 P at 1.49 Å, 1 V at 1.96 Å
Volume 418.8 Å³ per formula unit, formation energy -2101 kcal/mol

CrVP2O8
Space group P1 (No. 1), 36 atoms in the conventional cell
Cell: a = 8.240 Å, b = 8.247 Å, c = 8.292 Å, α = 61.69 °, β = 61.82 °, γ = 61.88 °
V ×1 at 0.3560 0.3584 0.3601; neighbours 6 O at 1.91–2.04 Å
V ×1 at 0.1408 0.1435 0.1404; neighbours 6 O at 1.91–2.04 Å
V ×1 at 0.6442 0.6400 0.6409; neighbours 6 O at 1.90–2.05 Å
Cr ×1 at 0.0007 0.0005 0.9995; neighbours 6 O at 2.02–2.06 Å
Cr ×1 at 0.8583 0.8592 0.8591; neighbours 6 O at 1.91–2.00 Å
Cr ×1 at 0.4998 0.5000 0.5000; neighbours 6 O at 2.02–2.05 Å
P ×1 at 0.0454 0.4566 0.7499; neighbours 4 O at 1.49–1.56 Å
P ×1 at 0.4558 0.7494 0.0458; neighbours 4 O at 1.49–1.57 Å
P ×1 at 0.7501 0.0452 0.4561; neighbours 4 O at 1.50–1.57 Å
P ×1 at 0.2491 0.9534 0.5477; neighbours 4 O at 1.49–1.57 Å
P ×1 at 0.5466 0.2486 0.9538; neighbours 4 O at 1.49–1.57 Å
P ×1 at 0.9530 0.5470 0.2478; neighbours 4 O at 1.50–1.56 Å
O ×1 at 0.4967 0.6747 0.8937; neighbours 1 P at 1.49 Å, 1 V at 1.95 Å
O ×1 at 0.6755 0.8917 0.4938; neighbours 1 P at 1.50 Å, 1 V at 1.92 Å
O ×1 at 0.8940 0.4982 0.6709; neighbours 1 P at 1.50 Å, 1 V at 1.90 Å
O ×1 at 0.0584 0.2498 0.9035; neighbours 1 P at 1.56 Å, 1 Cr at 2.02 Å, 1 V at 2.04 Å
O ×1 at 0.0029 0.6111 0.8235; neighbours 1 P at 1.49 Å, 1 Cr at 1.91 Å
O ×1 at 0.2524 0.4393 0.5973; neighbours 1 P at 1.56 Å, 1 Cr at 2.02 Å, 1 V at 2.04 Å
O ×1 at 0.2482 0.9044 0.0624; neighbours 1 P at 1.57 Å, 1 V at 2.03 Å, 1 Cr at 2.04 Å
O ×1 at 0.4372 0.5944 0.2533; neighbours 1 P at 1.57 Å, 1 V at 2.01 Å, 1 Cr at 2.04 Å
O ×1 at 0.1758 0.9967 0.3935; neighbours 1 P at 1.49 Å, 1 V at 1.95 Å
O ×1 at 0.5962 0.2523 0.4381; neighbours 1 P at 1.56 Å, 1 V at 2.03 Å, 1 Cr at 2.04 Å
O ×1 at 0.0945 0.9362 0.7543; neighbours 1 P at 1.57 Å, 2 Cr at 2.00–2.04 Å
O ×1 at 0.3915 0.1758 0.9919; neighbours 1 P at 1.50 Å, 1 V at 1.91 Å
O ×1 at 0.6100 0.8227 0.0077; neighbours 1 P at 1.50 Å, 1 Cr at 1.91 Å
O ×1 at 0.9057 0.0610 0.2497; neighbours 1 P at 1.57 Å, 1 V at 2.01 Å, 1 Cr at 2.06 Å
O ×1 at 0.4046 0.7472 0.5636; neighbours 1 P at 1.56 Å, 1 V at 2.03 Å, 1 Cr at 2.04 Å
O ×1 at 0.8227 0.0028 0.6112; neighbours 1 P at 1.50 Å, 1 Cr at 1.91 Å
O ×1 at 0.5628 0.4045 0.7475; neighbours 1 P at 1.57 Å, 1 V at 2.01 Å, 1 Cr at 2.05 Å
O ×1 at 0.7541 0.0943 0.9349; neighbours 1 P at 1.57 Å, 2 Cr at 1.99–2.04 Å
O ×1 at 0.7477 0.5607 0.4018; neighbours 1 P at 1.56 Å, 1 Cr at 2.02 Å, 1 V at 2.05 Å
O ×1 at 0.9965 0.3932 0.1718; neighbours 1 P at 1.50 Å, 1 V at 1.91 Å
O ×1 at 0.9371 0.7539 0.0935; neighbours 1 P at 1.56 Å, 2 Cr at 2.00–2.03 Å
O ×1 at 0.1076 0.5056 0.3220; neighbours 1 P at 1.50 Å, 1 V at 1.92 Å
O ×1 at 0.3222 0.1086 0.5100; neighbours 1 P at 1.51 Å, 1 V at 1.91 Å
O ×1 at 0.5063 0.3193 0.1087; neighbours 1 P at 1.49 Å, 1 V at 1.95 Å
Volume 138.2 Å³ per formula unit, formation energy -688 kcal/mol